## Crystal structures of CsMg6V (calculated, from a machine-learned potential, ±5 kJ/mol)

a) Pm, 237.1 Å³ per formula unit, relative energy 23.2 kJ/mol; a = 5.708 Å, b = 4.931 Å, c = 8.757 Å, β = 105.9 °
   Cs (0.131, 0.500, 0.031): 14 Mg at 3.54–4.50 Å, 4 Cs at 4.93–5.71 Å
   Mg (0.561, 0.000, 0.902): 4 Mg at 2.91–3.47 Å, 1 V at 2.96 Å, 4 Cs at 3.86–3.99 Å
   Mg (0.784, 0.000, 0.280): 6 Mg at 3.07–3.20 Å, 2 V at 3.64–3.67 Å, 4 Cs at 4.14–4.50 Å
   Mg (0.929, 0.000, 0.644): 2 V at 2.94–2.99 Å, 8 Mg at 3.07–3.51 Å, 2 Cs at 4.09 Å
   Mg (0.091, 0.500, 0.467): 7 Mg at 2.87–3.20 Å, 2 V at 2.99 Å, 1 Cs at 3.89 Å
   Mg (0.571, 0.500, 0.405): 7 Mg at 2.83–3.51 Å, 2 V at 3.07 Å, 1 Cs at 3.54 Å
   Mg (0.540, 0.500, 0.722): 6 Mg at 2.83–3.51 Å, 2 V at 2.89 Å, 2 Cs at 3.70–4.03 Å
   V (0.394, 0.000, 0.550): 11 Mg at 2.89–3.67 Å

b) P4/mmm, 214.2 Å³ per formula unit, relative energy 0.0 kJ/mol; a = 8.002 Å, c = 3.346 Å
   Cs (0.000, 0.000, 0.500): 2 Cs at 3.35 Å, 12 Mg at 3.76–4.00 Å
   Mg (0.000, 0.500, 0.500): 10 Mg at 3.33–3.35 Å, 2 Cs at 4.00 Å
   Mg (0.703, 0.703, 0.000): 2 V at 2.84 Å, 8 Mg at 3.25–3.35 Å, 2 Cs at 3.76 Å
   V (0.500, 0.500, 0.500): 8 Mg at 2.84 Å, 2 V at 3.35 Å


## Relaxed crystal structures (±1.2 kcal/mol per atom)

CsWSbO6
Space group Ima2 (No. 46), 36 atoms in the conventional cell
Cell: a = 7.155 Å, b = 10.181 Å, c = 7.422 Å
Cs ×4 at 0.2500 0.3716 0.9890; neighbours 18 O at 3.03–3.86 Å
Sb ×4 at 0.0000 0.5000 0.5044; neighbours 6 O at 1.94–1.97 Å
W ×4 at 0.7500 0.2594 0.2240; neighbours 6 O at 1.77–2.17 Å
O ×4 at 0.7500 0.9262 0.0043; neighbours 2 Sb at 1.94 Å, 3 Cs at 3.03–3.86 Å
O ×4 at 0.7500 0.3157 0.9979; neighbours 2 W at 1.77–2.17 Å, 3 Cs at 3.18–3.62 Å
O ×8 at 0.4367 0.6273 0.3135; neighbours 1 W at 1.89 Å, 1 Sb at 1.97 Å, 3 Cs at 3.29–3.79 Å
O ×8 at 0.0632 0.6293 0.6918; neighbours 1 W at 1.90 Å, 1 Sb at 1.97 Å, 3 Cs at 3.14–3.68 Å
Volume 135.2 Å³ per formula unit, formation energy -437 kcal/mol

FeRu2Si
Space group Fm-3m (No. 225), 16 atoms in the conventional cell
Cell: a = 5.865 Å
Fe ×4 at 0.5000 0.5000 0.0000; neighbours 8 Ru at 2.54 Å, 6 Si at 2.93 Å
Si ×4 at 0.0000 0.5000 0.0000; neighbours 8 Ru at 2.54 Å, 6 Fe at 2.93 Å
Ru ×8 at 0.2500 0.7500 0.2500; neighbours 4 Si at 2.54 Å, 4 Fe at 2.54 Å, 6 Ru at 2.93 Å
Volume 50.4 Å³ per formula unit, formation energy -33 kcal/mol
Same arrangement of atoms: Zr2TcCd, Zr2TcFe, Hf2NbIr, Nb2TcFe

Nd5CuBi3
Space group P6_3/mcm (No. 193), 18 atoms in the conventional cell
Cell: a = 9.461 Å, c = 6.478 Å
Nd ×4 at 0.3333 0.6667 0.5000; neighbours 8 Nd at 3.24–3.90 Å, 6 Bi at 3.36 Å
Nd ×6 at 0.7393 0.0000 0.2500; neighbours 2 Cu at 2.95 Å, 5 Bi at 3.21–3.44 Å, 10 Nd at 3.90–4.27 Å
Cu ×2 at 0.0000 0.0000 0.5000; neighbours 6 Nd at 2.95 Å, 2 Cu at 3.24 Å
Bi ×6 at 0.3836 0.0000 0.2500; neighbours 9 Nd at 3.21–3.44 Å
Volume 251.1 Å³ per formula unit, formation energy -188 kcal/mol
Same arrangement of atoms: Zr5ZnSb3, Zr5CdPb3, La5RuPb3, Zr5RuSb3

Ta19Mo2Ni18
Space group P-3m1 (No. 164), 39 atoms in the conventional cell
Cell: a = 4.876 Å, c = 26.857 Å
Ta ×2 at 0.6667 0.3333 0.8212; neighbours 9 Ni at 2.79–3.00 Å, 4 Ta at 2.82–2.89 Å, 3 Mo at 2.83 Å
Ta ×2 at 0.0000 0.0000 0.1541; neighbours 9 Ni at 2.79–3.00 Å, 4 Ta at 2.82–2.89 Å, 3 Mo at 2.83 Å
Ta ×2 at 0.3333 0.6667 0.4874; neighbours 9 Ni at 2.81–3.01 Å, 7 Ta at 2.83–2.90 Å
Ta ×2 at 0.6667 0.3333 0.7160; neighbours 8 Ta at 2.64–3.13 Å, 6 Ni at 2.66 Å
Ta ×2 at 0.0000 0.0000 0.0490; neighbours 8 Ta at 2.63–3.13 Å, 6 Ni at 2.66 Å
Ta ×2 at 0.3333 0.6667 0.3822; neighbours 11 Ta at 2.64–4.24 Å, 6 Ni at 2.66 Å
Ta ×2 at 0.3333 0.6667 0.6691; neighbours 6 Ni at 2.73–2.80 Å, 9 Ta at 2.82–3.13 Å
Ta ×2 at 0.6667 0.3333 0.0022; neighbours 6 Ni at 2.72–2.81 Å, 9 Ta at 2.82–3.13 Å
Ta ×2 at 0.0000 0.0000 0.3351; neighbours 6 Ni at 2.73–2.81 Å, 9 Ta at 2.82–3.13 Å
Ta ×1 at 0.0000 0.0000 0.5000; neighbours 6 Ni at 2.55 Å, 12 Ta at 2.84–4.24 Å
Ni ×6 at 0.1695 0.8305 0.5784; neighbours 4 Ni at 2.40–2.48 Å, 8 Ta at 2.55–3.01 Å
Ni ×6 at 0.5017 0.4983 0.9112; neighbours 4 Ni at 2.41–2.46 Å, 1 Mo at 2.53 Å, 7 Ta at 2.66–3.00 Å
Ni ×6 at 0.8350 0.1650 0.2442; neighbours 4 Ni at 2.41–2.46 Å, 1 Mo at 2.53 Å, 7 Ta at 2.66–3.00 Å
Mo ×2 at 0.3333 0.6667 0.8335; neighbours 6 Ni at 2.53 Å, 6 Ta at 2.83 Å
Volume 553.1 Å³ per formula unit, formation energy -236 kcal/mol


## Relaxed crystal structure (±5 kJ/mol per atom)

CsMg14W
Space group Amm2 (No. 38), 32 atoms in the conventional cell
Cell: a = 10.547 Å, b = 6.445 Å, c = 11.147 Å
Cs ×2 at 0.5000 0.5000 0.7067; neighbours 14 Mg at 3.09–4.21 Å, 3 W at 3.28–4.95 Å
Mg ×2 at 0.0000 0.5000 0.6567; neighbours 12 Mg at 3.03–3.31 Å
Mg ×2 at 0.0000 0.0000 0.6583; neighbours 12 Mg at 3.19–3.38 Å
Mg ×4 at 0.5000 0.2404 0.9396; neighbours 2 W at 2.89–3.57 Å, 6 Mg at 3.05–3.35 Å, 2 Cs at 3.09–3.36 Å
Mg ×4 at 0.0000 0.2375 0.9124; neighbours 12 Mg at 2.98–3.41 Å
Mg ×8 at 0.2515 0.2632 0.0785; neighbours 10 Mg at 3.05–3.39 Å, 1 W at 3.14 Å, 1 Cs at 3.43 Å
Mg ×4 at 0.2174 0.5000 0.8349; neighbours 9 Mg at 2.98–3.34 Å, 1 Cs at 3.31 Å
Mg ×4 at 0.2719 0.0000 0.8194; neighbours 1 W at 3.05 Å, 11 Mg at 3.10–3.41 Å, 2 Cs at 4.21 Å
W ×2 at 0.5000 0.0000 0.6512; neighbours 10 Mg at 2.89–3.57 Å, 3 Cs at 3.28–4.95 Å
Volume 378.9 Å³ per formula unit, formation energy 569 kJ/mol


## Relaxed crystal structures (±0.05 eV per atom)

### CsNbWO6
Space group Cc (No. 9), 36 atoms in the conventional cell
Cell: a = 10.368 Å, b = 10.345 Å, c = 7.306 Å, β = 134.48 °
Cs ×4 at 0.5117 0.3731 0.7663; neighbours 18 O at 3.15–3.90 Å
Nb ×4 at 0.4961 0.0231 0.9869; neighbours 6 O at 1.87–2.13 Å
W ×4 at 0.2719 0.7439 0.5417; neighbours 6 O at 1.79–2.15 Å
O ×4 at 0.4994 0.3141 0.2547; neighbours 2 W at 1.79–2.15 Å, 3 Cs at 3.24–3.71 Å
O ×4 at 0.4917 0.9360 0.2338; neighbours 2 Nb at 1.87–2.04 Å, 3 Cs at 3.20–3.90 Å
O ×4 at 0.3069 0.1266 0.2386; neighbours 1 W at 1.81 Å, 1 Nb at 2.13 Å, 3 Cs at 3.21–3.79 Å
O ×4 at 0.6843 0.1322 0.2475; neighbours 1 Nb at 1.87 Å, 1 W at 2.01 Å, 3 Cs at 3.30–3.88 Å
O ×4 at 0.3049 0.1329 0.8700; neighbours 1 Nb at 1.89 Å, 1 W at 1.98 Å, 3 Cs at 3.15–3.72 Å
O ×4 at 0.6816 0.1248 0.6105; neighbours 1 W at 1.82 Å, 1 Nb at 2.10 Å, 3 Cs at 3.42–3.79 Å
Volume 139.8 Å³ per formula unit, formation energy -23.28 eV per formula unit

### CaC4N6
Space group C2/c (No. 15), 44 atoms in the conventional cell
Cell: a = 12.410 Å, b = 6.021 Å, c = 7.831 Å, β = 100.00 °
Ca ×4 at 0.5000 0.5946 0.2500; neighbours 8 N at 2.47–2.65 Å
C ×8 at 0.0855 0.6147 0.4097; neighbours 2 N at 1.17–1.30 Å
C ×8 at 0.2260 0.5351 0.8069; neighbours 2 N at 1.16–1.32 Å
N ×8 at 0.4603 0.2608 0.0347; neighbours 1 C at 1.17 Å, 2 Ca at 2.52–2.61 Å
N ×8 at 0.1269 0.5570 0.8436; neighbours 2 C at 1.30–1.32 Å, 1 Ca at 2.65 Å
N ×8 at 0.3125 0.5276 0.7689; neighbours 1 C at 1.16 Å, 1 Ca at 2.47 Å
Volume 144.1 Å³ per formula unit, formation energy -0.56 eV per formula unit

### Co3B7IO13
Space group F-43c (No. 219), 192 atoms in the conventional cell
Cell: a = 12.071 Å
Co ×24 at 0.0000 0.5000 0.7500; neighbours 4 O at 2.05 Å, 2 I at 3.02 Å
B ×32 at 0.1704 0.6704 0.8296; neighbours 4 O at 1.43–1.66 Å
B ×24 at 0.2500 0.5000 0.2500; neighbours 4 O at 1.46 Å
I ×8 at 0.0000 0.5000 0.0000; neighbours 6 Co at 3.02 Å
O ×96 at 0.1530 0.4298 0.7312; neighbours 2 B at 1.43–1.46 Å, 1 Co at 2.05 Å
O ×8 at 0.2500 0.7500 0.2500; neighbours 4 B at 1.66 Å
Volume 219.9 Å³ per formula unit, formation energy -55.69 eV per formula unit

### Zr3Fe3C
Space group Fd-3m (No. 227), 112 atoms in the conventional cell, origin choice 2
Cell: a = 11.915 Å
Zr ×48 at 0.8750 0.3750 0.6784; neighbours 2 C at 2.27 Å, 6 Fe at 2.95–3.00 Å, 8 Zr at 3.11–3.31 Å
Fe ×16 at 0.0000 0.2500 0.2500; neighbours 6 Fe at 2.53 Å, 6 Zr at 2.99 Å
Fe ×32 at 0.7993 0.9507 0.9507; neighbours 6 Fe at 2.53–2.55 Å, 6 Zr at 2.95–3.00 Å
C ×16 at 0.0000 0.2500 0.7500; neighbours 6 Zr at 2.27 Å
Volume 105.7 Å³ per formula unit, formation energy -2.77 eV per formula unit


## Relaxed crystal structure (±5 kJ/mol per atom)

### CsMg6W
Space group P-6m2 (No. 187), 8 atoms in the conventional cell
Cell: a = 6.442 Å, c = 5.182 Å
Cs ×1 at 0.3333 0.6667 0.0000; neighbours 12 Mg at 3.23–3.26 Å, 6 W at 4.53 Å, 2 Cs at 5.18 Å
Mg ×3 at 0.8520 0.7041 0.0000; neighbours 6 Mg at 2.86–3.23 Å, 2 W at 3.07 Å, 2 Cs at 3.23 Å
Mg ×3 at 0.5100 0.0200 0.5000; neighbours 8 Mg at 3.03–3.41 Å, 2 W at 3.22 Å, 2 Cs at 3.26 Å
W ×1 at 0.0000 0.0000 0.5000; neighbours 12 Mg at 3.07–3.22 Å, 6 Cs at 4.53 Å
Volume 186.3 Å³ per formula unit, formation energy 470 kJ/mol


## Isostructural CsAW2O8, A = La, Nd, Sm, Eu, Gd, Tb, Dy, Ho, Er and Tm, C2/c (No. 15) (±0.03 eV per atom)

compound,a (Å),b (Å),c (Å),β (°),volume per formula unit (Å³),A–O distance (Å),formation energy from the elements (eV per formula unit)
CsLaW2O8,10.880,10.863,7.704,130.2,173.9,2.42,-32.73
CsNdW2O8,10.767,10.727,7.637,130.2,168.5,2.36,-32.56
CsSmW2O8,10.731,10.664,7.611,130.2,166.4,2.34,-32.52
CsEuW2O8,10.721,10.645,7.604,130.2,165.7,2.33,-31.58
CsGdW2O8,10.701,10.607,7.590,130.2,164.5,2.32,-32.53
CsTbW2O8,10.688,10.573,7.574,130.2,163.4,2.30,-32.57
CsDyW2O8,10.691,10.532,7.560,130.2,162.6,2.29,-32.64
CsHoW2O8,10.681,10.503,7.552,130.2,161.8,2.28,-32.65
CsErW2O8,10.676,10.478,7.544,130.2,161.1,2.28,-32.67
CsTmW2O8,10.678,10.451,7.534,130.2,160.4,2.27,-32.59


## Isostructural Cs2NaYE6, E = F, Cl, Br and I, Fm-3m (No. 225) (±0.7 kcal/mol per atom)

| compound | a (Å) | volume per formula unit (Å³) | E–Y distance (Å) | formation energy from the elements (kcal/mol) |
| --- | --- | --- | --- | --- |
| Cs2NaYF6 | 8.978 | 180.9 | 2.16 | -835 |
| Cs2NaYCl6 | 10.625 | 299.9 | 2.61 | -579 |
| Cs2NaYBr6 | 11.191 | 350.4 | 2.76 | -491 |
| Cs2NaYI6 | 12.058 | 438.3 | 2.98 | -390 |


## Isostructural Cs2CuYZ6, Z = F, Cl, Br and I, Fm-3m (No. 225) (±3 kJ/mol per atom)

| compound | a (Å) | volume per formula unit (Å³) | shortest distance from Z (Å) | formation energy from the elements (kJ/mol) |
| --- | --- | --- | --- | --- |
| Cs2CuYF6 | 8.923 | 177.6 | 2.16 | -3105 |
| Cs2CuYCl6 | 10.348 | 277.1 | 2.56 | -2119 |
| Cs2CuYBr6 | 10.874 | 321.5 | 2.68 | -1773 |
| Cs2CuYI6 | 11.679 | 398.2 | 2.85 | -1376 |